# Crystal structures (computed, ±5 kJ/mol per atom)

Ba5As3ClO12
Space group P6_3/m (No. 176), 42 atoms in the conventional cell
Cell: a = 10.506 Å, c = 7.699 Å
Ba ×4 at 0.3333 0.6667 0.0016
Ba ×6 at 0.2560 0.2442 0.7500
As ×6 at 0.5934 0.6286 0.7500
Cl ×2 at 0.0000 0.0000 0.5000
O ×12 at 0.7381 0.0940 0.4264
O ×6 at 0.4806 0.1491 0.7500
O ×6 at 0.5294 0.1215 0.2500
Volume 367.9 Å³ per formula unit, formation energy -5471 kJ/mol
Same arrangement of atoms: Pb5V3O12F, Sr5V3ClO12, Ba5Cr3ClO12, Sr5P3BrO12

Ba3Sr2As3ClO12
Space group P6_3/m (No. 176), 42 atoms in the conventional cell
Cell: a = 10.323 Å, c = 7.552 Å
Ba ×6 at 0.9883 0.2453 0.2500
Sr ×4 at 0.3333 0.6667 0.5021
As ×6 at 0.3795 0.4166 0.2500
Cl ×2 at 0.0000 0.0000 0.5000
O ×6 at 0.6442 0.1481 0.2500
O ×12 at 0.2681 0.3580 0.4293
O ×6 at 0.4656 0.6051 0.2500
Volume 348.5 Å³ per formula unit, formation energy -5479 kJ/mol

BaCo10As6
Space group Pnma (No. 62), 68 atoms in the conventional cell
Cell: a = 16.315 Å, b = 6.778 Å, c = 8.899 Å
Ba ×4 at 0.2496 0.2500 0.4606
Co ×4 at 0.5642 0.7500 0.7404
Co ×8 at 0.9275 0.4381 0.4990
Co ×4 at 0.7045 0.2500 0.6447
Co ×4 at 0.2980 0.2500 0.0836
Co ×4 at 0.5367 0.2500 0.8193
Co ×8 at 0.5691 0.0596 0.5682
Co ×8 at 0.5719 0.0010 0.2820
As ×8 at 0.1487 0.4882 0.7130
As ×4 at 0.5434 0.2500 0.0920
As ×4 at 0.4533 0.2500 0.5309
As ×4 at 0.3450 0.2500 0.8301
As ×4 at 0.6564 0.2500 0.3969
Volume 246.0 Å³ per formula unit, formation energy -572 kJ/mol

BaCo2As2O8
Space group R-3 (No. 148), 39 atoms in the conventional cell
Cell: a = 4.985 Å, c = 23.272 Å
Ba ×3 at 0.6667 0.3333 0.3333
Co ×6 at 0.6667 0.3333 0.5037
As ×6 at 0.0000 0.0000 0.5752
O ×6 at 0.0000 0.0000 0.6463
O ×18 at 0.9872 0.6697 0.4478
Volume 166.9 Å³ per formula unit, formation energy -2373 kJ/mol
Same arrangement of atoms: BaNi2V2O8, BaFe2P2O8, BaNi2P2O8, BaNi2As2O8

BaCoAs2O7
Space group P-1 (No. 2), 22 atoms in the conventional cell
Cell: a = 5.496 Å, b = 7.365 Å, c = 7.752 Å, α = 102.21 °, β = 92.11 °, γ = 95.79 °
Ba ×2 at 0.1930 0.2774 0.9266
Co ×2 at 0.1844 0.1189 0.3953
As ×2 at 0.7045 0.3193 0.6017
As ×2 at 0.6873 0.2265 0.2014
O ×2 at 0.6964 0.3454 0.0425
O ×2 at 0.9248 0.1004 0.1963
O ×2 at 0.9039 0.1556 0.5892
O ×2 at 0.7207 0.3917 0.4014
O ×2 at 0.4177 0.2212 0.6072
O ×2 at 0.4178 0.0986 0.1957
O ×2 at 0.7976 0.5070 0.7527
Volume 152.3 Å³ per formula unit, formation energy -2075 kJ/mol

BaCr2As2
Space group I4/mmm (No. 139), 10 atoms in the conventional cell
Cell: a = 3.987 Å, c = 13.430 Å
Ba ×2 at 0.5000 0.5000 0.5000
Cr ×4 at 0.5000 0.0000 0.7500
As ×4 at 0.5000 0.5000 0.8611
Volume 106.7 Å³ per formula unit, formation energy -301 kJ/mol
Same arrangement of atoms: RbIr2As2

* * *

BaCr2AsO10
Space group P-1 (No. 2), 28 atoms in the conventional cell
Cell: a = 7.436 Å, b = 7.966 Å, c = 8.112 Å, α = 60.90 °, β = 77.49 °, γ = 79.34 °
Ba ×2 at 0.2735 0.5509 0.3014; neighbours 11 O at 2.68–3.62 Å
Cr ×2 at 0.4213 0.0778 0.1973; neighbours 4 O at 1.61–1.83 Å
Cr ×2 at 0.2098 0.6419 0.7502; neighbours 4 O at 1.60–1.83 Å
As ×2 at 0.1460 0.0589 0.7233; neighbours 4 O at 1.63–1.80 Å
O ×2 at 0.0500 0.2769 0.6079; neighbours 1 As at 1.63 Å, 2 Ba at 2.68–2.82 Å
O ×2 at 0.0395 0.9284 0.9661; neighbours 1 O at 1.47 Å, 1 As at 1.80 Å, 1 Ba at 3.41 Å
O ×2 at 0.3656 0.0767 0.7303; neighbours 1 As at 1.68 Å, 1 Cr at 1.83 Å
O ×2 at 0.1335 0.9007 0.6461; neighbours 1 As at 1.68 Å, 1 Cr at 1.83 Å
O ×2 at 0.3568 0.1969 0.3176; neighbours 1 Cr at 1.62 Å, 1 Ba at 2.72 Å
O ×2 at 0.2701 0.9351 0.2428; neighbours 1 Cr at 1.61 Å, 1 Ba at 2.86 Å
O ×2 at 0.4580 0.2222 0.9724; neighbours 1 Cr at 1.61 Å, 1 Ba at 2.77 Å
O ×2 at 0.3639 0.5959 0.5971; neighbours 1 Cr at 1.63 Å, 2 Ba at 2.82–2.86 Å
O ×2 at 0.0324 0.5279 0.8056; neighbours 1 Cr at 1.60 Å, 1 Ba at 2.87 Å
O ×2 at 0.2999 0.5903 0.9344; neighbours 1 Cr at 1.61 Å, 2 Ba at 2.80–3.62 Å
Volume 204.1 Å³ per formula unit, formation energy -2444 kJ/mol

---

BaCu6As2
Space group P4/mmm (No. 123), 9 atoms in the conventional cell
Cell: a = 4.178 Å, c = 8.644 Å
Ba ×1 at 0.5000 0.5000 0.0000; neighbours 8 As at 3.41 Å, 10 Cu at 3.59–4.32 Å, 4 Ba at 4.18 Å
Cu ×4 at 0.5000 0.0000 0.3372; neighbours 2 As at 2.42 Å, 9 Cu at 2.52–2.95 Å, 2 Ba at 3.59 Å
Cu ×1 at 0.0000 0.0000 0.5000; neighbours 12 Cu at 2.52–2.95 Å, 2 As at 2.62 Å
Cu ×1 at 0.5000 0.5000 0.5000; neighbours 12 Cu at 2.52–2.95 Å, 2 Ba at 4.32 Å
As ×2 at 0.0000 0.0000 0.1970; neighbours 5 Cu at 2.42–2.62 Å, 4 Ba at 3.41 Å
Volume 150.9 Å³ per formula unit, formation energy -308 kJ/mol

---

Ba2Cu4H3As5O20
Space group P1 (No. 1), 68 atoms in the conventional cell
Cell: a = 7.741 Å, b = 7.758 Å, c = 13.652 Å, α = 90.22 °, β = 90.41 °, γ = 90.04 °
Ba: neighbours 10 O at 2.69–3.27 Å
Cu: neighbours 5 O at 1.88–2.34 Å
As: neighbours 4 O at 1.65–1.74 Å
H: neighbours 1 O at 0.97–1.03 Å
O: neighbours 1 As at 1.65–1.74 Å, 1 Ba at 2.69–3.27 Å, 0 to 1 H at 0.97–1.03 Å, 0 to 2 Cu at 1.88–2.34 Å
Volume 410.0 Å³ per formula unit, formation energy -5292 kJ/mol

---

Ba2Cu7As6O24
Space group P-1 (No. 2), 39 atoms in the conventional cell
Cell: a = 5.193 Å, b = 8.401 Å, c = 11.370 Å, α = 89.15 °, β = 89.59 °, γ = 86.32 °
Ba ×2 at 0.9955 0.5506 0.8257; neighbours 9 O at 2.59–3.57 Å
Cu ×2 at 0.4590 0.0834 0.1797; neighbours 5 O at 1.94–2.09 Å
Cu ×1 at 0.5000 0.0000 0.5000; neighbours 4 O at 1.95–1.98 Å
Cu ×2 at 0.4787 0.7303 0.3341; neighbours 5 O at 1.91–2.26 Å
Cu ×1 at 0.0000 0.0000 0.0000; neighbours 4 O at 1.95–1.97 Å
Cu ×1 at 0.0000 0.5000 0.5000; neighbours 4 O at 1.90–1.96 Å
As ×2 at 0.5260 0.3392 0.3876; neighbours 4 O at 1.67–1.70 Å
As ×2 at 0.9776 0.9219 0.2797; neighbours 4 O at 1.68–1.72 Å
As ×2 at 0.5329 0.2621 0.9443; neighbours 4 O at 1.65–1.72 Å
O ×2 at 0.6972 0.5037 0.3972; neighbours 1 As at 1.70 Å, 2 Cu at 1.96–2.26 Å, 1 Ba at 3.01 Å
O ×2 at 0.8809 0.2650 0.7203; neighbours 1 As at 1.69 Å, 1 Cu at 1.97 Å, 1 Ba at 2.80 Å
O ×2 at 0.8275 0.9849 0.1519; neighbours 1 As at 1.72 Å, 2 Cu at 1.95–2.06 Å
O ×2 at 0.2424 0.6203 0.0136; neighbours 1 As at 1.65 Å, 2 Ba at 2.59–2.65 Å
O ×2 at 0.3081 0.2387 0.0485; neighbours 1 As at 1.68 Å, 1 Cu at 2.09 Å, 1 Ba at 2.71 Å
O ×2 at 0.3939 0.3304 0.8177; neighbours 1 As at 1.69 Å, 1 Cu at 1.91 Å, 1 Ba at 2.69 Å
O ×2 at 0.6087 0.2573 0.2590; neighbours 1 As at 1.67 Å, 1 Cu at 1.94 Å, 2 Ba at 2.85–3.57 Å
O ×2 at 0.6847 0.0785 0.9167; neighbours 1 As at 1.72 Å, 2 Cu at 1.95–1.97 Å
O ×2 at 0.6188 0.2157 0.5013; neighbours 1 As at 1.70 Å, 2 Cu at 1.95–1.99 Å
O ×2 at 0.7243 0.9084 0.3738; neighbours 1 As at 1.70 Å, 2 Cu at 1.98–2.08 Å
O ×2 at 0.1990 0.0495 0.3150; neighbours 1 As at 1.68 Å, 1 Cu at 2.07 Å
O ×2 at 0.2105 0.3934 0.3847; neighbours 1 As at 1.67 Å, 1 Cu at 1.90 Å, 1 Ba at 2.65 Å
Volume 494.9 Å³ per formula unit, formation energy -5836 kJ/mol

---

BaXe5As2F22
Space group Fmmm (No. 69), 120 atoms in the conventional cell
Cell: a = 11.451 Å, b = 13.564 Å, c = 13.711 Å
Ba ×4 at 0.0000 0.0000 0.0000; neighbours 12 F at 2.71–2.95 Å
As ×8 at 0.2500 0.2500 0.0000; neighbours 6 F at 1.72 Å
Xe ×8 at 0.2500 0.0000 0.2500; neighbours 2 F at 1.99 Å
Xe ×8 at 0.0000 0.2500 0.2500; neighbours 2 F at 2.00 Å
Xe ×4 at 0.0000 0.0000 0.5000; neighbours 2 F at 1.99 Å
F ×16 at 0.8711 0.3262 0.5000; neighbours 1 As at 1.73 Å, 1 Ba at 2.78 Å
F ×16 at 0.5000 0.8787 0.3217; neighbours 1 Xe at 2.00 Å, 1 Ba at 2.95 Å
F ×16 at 0.3052 0.0000 0.3880; neighbours 1 Xe at 1.99 Å, 1 Ba at 2.71 Å
F ×8 at 0.5000 0.0000 0.1454; neighbours 1 Xe at 1.99 Å
F ×32 at 0.1855 0.8210 0.4111; neighbours 1 As at 1.72 Å
Volume 532.4 Å³ per formula unit, formation energy -4763 kJ/mol

---

KBa3Fe8As8
Space group P-1 (No. 2), 20 atoms in the conventional cell
Cell: a = 7.127 Å, b = 7.814 Å, c = 8.731 Å, α = 116.58 °, β = 97.03 °, γ = 105.91 °
K ×1 at 0.0000 0.0000 0.0000; neighbours 8 As at 3.37 Å, 8 Fe at 3.81–3.83 Å, 4 Ba at 3.84–3.91 Å
Ba ×2 at 0.9999 0.2459 0.4915; neighbours 8 As at 3.32–3.39 Å, 8 Fe at 3.78–3.86 Å, 1 K at 3.84 Å, 3 Ba at 3.91–3.97 Å
Ba ×1 at 0.0000 0.5000 0.0000; neighbours 8 As at 3.35 Å, 8 Fe at 3.81–3.83 Å, 2 K at 3.91 Å, 2 Ba at 3.97 Å
Fe ×2 at 0.5020 0.6881 0.6252; neighbours 4 As at 2.39 Å, 4 Fe at 2.76 Å, 3 Ba at 3.78–3.83 Å, 1 K at 3.81 Å
Fe ×2 at 0.4997 0.1872 0.6246; neighbours 4 As at 2.38 Å, 4 Fe at 2.76 Å, 4 Ba at 3.82–3.86 Å
Fe ×2 at 0.5004 0.9374 0.1254; neighbours 4 As at 2.39 Å, 4 Fe at 2.76 Å, 2 Ba at 3.78–3.82 Å, 2 K at 3.82 Å
Fe ×2 at 0.4982 0.4374 0.1248; neighbours 4 As at 2.38 Å, 4 Fe at 2.76 Å, 3 Ba at 3.81–3.86 Å, 1 K at 3.81 Å
As ×2 at 0.2903 0.4857 0.3232; neighbours 4 Fe at 2.38 Å, 3 Ba at 3.32–3.38 Å, 1 K at 3.37 Å
As ×2 at 0.2903 0.9828 0.3234; neighbours 4 Fe at 2.38 Å, 3 Ba at 3.32–3.38 Å, 1 K at 3.37 Å
As ×2 at 0.2917 0.7324 0.8221; neighbours 4 Fe at 2.38 Å, 3 Ba at 3.33–3.39 Å, 1 K at 3.37 Å
As ×2 at 0.2903 0.2350 0.8218; neighbours 4 Fe at 2.38 Å, 3 Ba at 3.32–3.39 Å, 1 K at 3.37 Å
Volume 400.8 Å³ per formula unit, formation energy -1072 kJ/mol